# Polymorphs of Li3NbS4 (calculated, ±5 kJ/mol)

A) P-43m, 213.1 Å³ per formula unit, relative energy 78.9 kJ/mol; a = 5.973 Å
   Li: 4 S at 2.50 Å
   Nb: 4 S at 2.27 Å
   S: 1 Nb at 2.27 Å, 3 Li at 2.50 Å

B) Pbca, 171.9 Å³ per formula unit, relative energy 78.4 kJ/mol; a = 9.975 Å, b = 12.144 Å, c = 11.355 Å
   Li: 4 S at 2.42–2.67 Å
   Nb: 4 S at 2.25–2.31 Å
   S: 1 Nb at 2.25–2.31 Å, 2 to 4 Li at 2.42–2.67 Å

C) I-43m, 133.1 Å³ per formula unit, relative energy 0.0 kJ/mol; a = 10.212 Å
   Li: 6 S at 2.55–2.71 Å
   Nb: 6 S at 2.31–2.64 Å
   S: 1 to 3 Nb at 2.31–2.64 Å, 3 to 5 Li at 2.55–2.71 Å

D) Cc, 155.5 Å³ per formula unit, relative energy 66.8 kJ/mol; a = 7.455 Å, b = 25.500 Å, c = 13.584 Å, β = 105.5 °
   Li: 5 to 6 S at 2.47–2.96 Å
   Nb: 4 S at 2.25–2.30 Å
   S: 1 Nb at 2.25–2.30 Å, 3 to 5 Li at 2.47–2.96 Å